Nb9PO25 polymorphs (computed, from a machine-learned potential, ±5 kcal/mol)

A) C2, 463.3 Å³ per formula unit, energy above the lowest 0.0 kcal/mol
   Nb: 6 O at 1.76–2.27 Å
   P: 4 O at 1.53 Å
   O: 1 to 3 Nb at 1.76–2.27 Å, 0 to 1 P at 1.53 Å

B) P4/n, 463.1 Å³ per formula unit, energy above the lowest 0.2 kcal/mol
   Nb: 6 O at 1.76–2.26 Å
   P: 4 O at 1.53 Å
   O: 1 to 3 Nb at 1.76–2.26 Å, 0 to 1 P at 1.53 Å


Nb2P polymorphs (±7 meV/atom)

1) Cm, 49.6 Å³ per formula unit, energy above the lowest 239 meV/atom; a = 28.595 Å, b = 3.393 Å, c = 18.409 Å, β = 90.8 °
   Nb: 2 to 6 P at 2.43–3.10 Å, 8 to 13 Nb at 2.52–3.85 Å
   P: 6 to 9 Nb at 2.43–3.10 Å
2) Pmma, 47.2 Å³ per formula unit, energy above the lowest 0 meV/atom; a = 17.931 Å, b = 3.428 Å, c = 13.818 Å
   Nb: 2 to 5 P at 2.45–2.96 Å, 10 to 13 Nb at 2.82–3.82 Å
   P: 7 to 9 Nb at 2.45–2.96 Å